## Crystal structures (calculated, ±0.07 eV/atom)

Na7ZnTi3Si3P3O24
Space group P1 (No. 1), 123 atoms in the conventional cell
Cell: a = 8.829 Å, b = 8.838 Å, c = 21.370 Å, α = 90.32 °, β = 90.18 °, γ = 119.95 °
Na: neighbours 6 to 9 O at 2.28–3.05 Å
Ti: neighbours 6 O at 1.78–2.18 Å
Zn: neighbours 6 O at 1.94–2.35 Å
Si: neighbours 4 O at 1.58–1.67 Å
P: neighbours 4 O at 1.50–1.58 Å
O: neighbours 0 to 1 P at 1.50–1.58 Å, 0 to 1 Zn at 1.94–2.35 Å, 0 to 3 Na at 2.28–3.05 Å, 0 to 1 Ti at 1.78–2.18 Å, 0 to 1 Si at 1.58–1.67 Å
Volume 481.6 Å³ per formula unit, formation energy -2.769 eV/atom

LiMoP2O8
Space group P-1 (No. 2), 12 atoms in the conventional cell
Cell: a = 4.888 Å, b = 4.904 Å, c = 9.307 Å, α = 91.77 °, β = 93.87 °, γ = 119.05 °
Li ×1 at 0.5000 0.0000 0.5000
Mo ×1 at 0.5000 0.5000 0.0000
P ×2 at 0.2015 0.8693 0.1852
O ×2 at 0.1196 0.1860 0.8806
O ×2 at 0.7734 0.1394 0.6567
O ×2 at 0.7397 0.3842 0.8904
O ×2 at 0.5432 0.8135 0.8640
Volume 194.1 Å³ per formula unit, formation energy -2.261 eV/atom

ThCoC2
Space group Amm2 (No. 38), 8 atoms in the conventional cell
Cell: a = 3.786 Å, b = 4.515 Å, c = 6.114 Å
Th ×2 at 0.0000 0.0000 0.9994
Co ×2 at 0.5000 0.0000 0.3928
C ×4 at 0.5000 0.8441 0.6964
Volume 52.3 Å³ per formula unit, formation energy -0.372 eV/atom

GaN
Space group P1 (No. 1), 100 atoms in the conventional cell
Cell: a = 11.074 Å, b = 11.217 Å, c = 11.679 Å, α = 90.70 °, β = 92.61 °, γ = 91.75 °
Ga: neighbours 0 to 4 N at 1.82–2.40 Å, 0 to 3 Ga at 2.35–2.76 Å
N: neighbours 0 to 2 N at 1.10–1.58 Å, 0 to 4 Ga at 1.82–2.40 Å
Volume 29.0 Å³ per formula unit, formation energy 0.157 eV/atom

## Crystal structures (±0.05 eV/atom)

### Y6FeSb2
Space group P-62m (No. 189), 9 atoms in the conventional cell
Cell: a = 8.149 Å, c = 4.165 Å
Y ×3; neighbours 2 Fe at 2.85 Å, 2 Sb at 3.18 Å, 10 Y at 3.36–4.17 Å
Y ×3; neighbours 4 Sb at 3.24 Å, 1 Fe at 3.26 Å, 12 Y at 3.52–4.31 Å
Fe ×1; neighbours 9 Y at 2.85–3.26 Å
Sb ×2; neighbours 9 Y at 3.18–3.24 Å
Volume 239.6 Å³ per formula unit, formation energy -0.667 eV/atom
Same arrangement of atoms: Tb6FeSb2, Ho6MnTe2, Lu6FeSb2, Y6MnBi2

---

### Zn7Mo6O24
Space group P1 (No. 1), 37 atoms in the conventional cell
Cell: a = 7.203 Å, b = 7.867 Å, c = 9.119 Å, α = 104.40 °, β = 103.56 °, γ = 100.80 °
Zn ×1; neighbours 6 O at 1.99–2.21 Å
Zn ×1; neighbours 6 O at 1.99–2.23 Å
Zn ×1; neighbours 5 O at 1.94–2.13 Å
Zn ×1; neighbours 5 O at 1.96–2.12 Å
Zn ×1; neighbours 5 O at 1.97–2.34 Å
Zn ×1; neighbours 5 O at 1.95–2.28 Å
Zn ×1; neighbours 5 O at 1.97–2.25 Å
Mo ×1; neighbours 6 O at 1.84–2.28 Å
Mo ×1; neighbours 6 O at 1.84–2.29 Å
Mo ×1; neighbours 6 O at 1.72–2.31 Å
Mo ×1; neighbours 6 O at 1.72–2.31 Å
Mo ×1; neighbours 5 O at 1.74–2.45 Å
Mo ×1; neighbours 5 O at 1.74–2.46 Å
O ×1; neighbours 2 Mo at 1.96–2.27 Å, 2 Zn at 1.99–2.05 Å
O ×1; neighbours 2 Mo at 1.95–2.24 Å, 2 Zn at 1.99–2.06 Å
O ×1; neighbours 1 Mo at 1.84 Å, 2 Zn at 1.99–2.13 Å
O ×1; neighbours 1 Mo at 1.84 Å, 2 Zn at 1.99–2.13 Å
O ×1; neighbours 1 Mo at 1.85 Å, 2 Zn at 1.97–2.13 Å
O ×1; neighbours 1 Mo at 1.87 Å, 2 Zn at 1.97–2.06 Å
O ×1; neighbours 2 Mo at 1.88–2.28 Å, 2 Zn at 1.97–2.12 Å
O ×1; neighbours 2 Mo at 1.89–2.29 Å, 2 Zn at 1.97–2.12 Å
O ×1; neighbours 1 Mo at 1.72 Å, 1 Zn at 2.05 Å
O ×1; neighbours 1 Mo at 1.72 Å, 1 Zn at 2.05 Å
O ×1; neighbours 1 Mo at 1.81 Å, 2 Zn at 2.07–2.09 Å
O ×1; neighbours 1 Mo at 1.80 Å, 2 Zn at 2.09–2.19 Å
O ×1; neighbours 2 Mo at 1.91–2.31 Å, 2 Zn at 1.98–2.28 Å
O ×1; neighbours 2 Mo at 1.90–2.31 Å, 2 Zn at 1.95–2.34 Å
O ×1; neighbours 1 Mo at 1.76 Å, 1 Zn at 2.19 Å
O ×1; neighbours 1 Mo at 1.74 Å, 1 Zn at 2.20 Å
O ×1; neighbours 1 Mo at 1.77 Å, 1 Zn at 1.94 Å
O ×1; neighbours 1 Mo at 1.77 Å, 1 Zn at 1.96 Å
O ×1; neighbours 2 Mo at 1.80–2.46 Å, 1 Zn at 2.00 Å
O ×1; neighbours 2 Mo at 1.78–2.45 Å, 1 Zn at 2.00 Å
O ×1; neighbours 1 Mo at 1.74 Å, 1 Zn at 1.99 Å
O ×1; neighbours 1 Mo at 1.78 Å, 2 Zn at 2.04–2.25 Å
O ×1; neighbours 2 Mo at 1.80–2.23 Å, 1 Zn at 2.21 Å
O ×1; neighbours 2 Mo at 1.80–2.21 Å, 1 Zn at 2.23 Å
Volume 469.7 Å³ per formula unit, formation energy -1.884 eV/atom

---

### Li31Zr2Sb13
Space group R3m (No. 160), 138 atoms in the conventional cell
Cell: a = 4.581 Å, c = 147.537 Å
Li ×3; neighbours 4 Sb at 2.83–2.98 Å, 6 Zr at 3.22–3.30 Å
Li ×3; neighbours 4 Sb at 2.76–2.87 Å, 6 Li at 2.92–3.14 Å
Li ×3; neighbours 4 Li at 2.69–2.86 Å, 4 Sb at 2.75–2.84 Å
Li ×3; neighbours 8 Li at 2.69–2.92 Å, 6 Sb at 3.11–3.31 Å
Li ×3; neighbours 4 Sb at 2.80–2.86 Å, 4 Li at 2.91–3.14 Å, 3 Zr at 3.25 Å
Li ×3; neighbours 4 Li at 2.69–2.87 Å, 4 Sb at 2.72–2.83 Å
Li ×3; neighbours 4 Sb at 2.76–2.85 Å, 4 Li at 2.78–2.92 Å
Li ×3; neighbours 8 Li at 2.69–2.92 Å, 3 Sb at 3.13 Å
Li ×3; neighbours 8 Li at 2.74–3.00 Å, 3 Sb at 3.09 Å
Li ×3; neighbours 4 Li at 2.77–3.00 Å, 4 Sb at 2.78–2.94 Å
Li ×3; neighbours 4 Li at 2.74–3.13 Å, 4 Sb at 2.78–2.88 Å
Li ×3; neighbours 4 Sb at 2.78 Å
Li ×3; neighbours 4 Sb at 2.73–3.05 Å, 3 Li at 2.80 Å
Li ×3; neighbours 4 Sb at 2.76–2.80 Å
Li ×3; neighbours 4 Sb at 2.82–2.87 Å, 3 Li at 3.13 Å
Li ×3; neighbours 4 Sb at 2.75–2.79 Å
Li ×3; neighbours 4 Sb at 2.83–2.87 Å, 3 Li at 3.12 Å
Li ×3; neighbours 4 Sb at 2.79 Å
Li ×3; neighbours 4 Sb at 2.73–3.08 Å, 3 Li at 2.79 Å
Li ×3; neighbours 4 Li at 2.74–3.12 Å, 4 Sb at 2.78–2.89 Å
Li ×3; neighbours 8 Li at 2.74–3.02 Å, 3 Sb at 3.08 Å
Li ×3; neighbours 4 Li at 2.77–3.02 Å, 4 Sb at 2.77–2.96 Å
Li ×3; neighbours 4 Li at 2.69–2.88 Å, 4 Sb at 2.72–2.84 Å
Li ×3; neighbours 8 Li at 2.69–3.00 Å, 3 Sb at 3.12 Å
Li ×3; neighbours 4 Li at 2.75–3.00 Å, 4 Sb at 2.78–2.95 Å
Li ×3; neighbours 4 Li at 2.68–2.86 Å, 4 Sb at 2.74–2.85 Å
Li ×3; neighbours 8 Li at 2.68–2.92 Å, 3 Sb at 3.10 Å
Li ×3; neighbours 4 Sb at 2.75–2.96 Å, 7 Li at 2.80–3.20 Å
Li ×3; neighbours 7 Li at 2.70–2.91 Å, 3 Sb at 3.11 Å, 1 Zr at 3.20 Å
Li ×3; neighbours 7 Li at 2.70–3.20 Å, 4 Sb at 2.75–2.85 Å
Li ×3; neighbours 4 Sb at 2.78–2.86 Å, 3 Li at 2.91 Å, 3 Zr at 3.31 Å
Zr ×3; neighbours 4 Sb at 2.84–2.88 Å, 7 Li at 3.20–3.31 Å
Zr ×3; neighbours 4 Sb at 2.81 Å, 6 Li at 3.25–3.30 Å
Sb ×3; neighbours 5 Li at 2.78–2.98 Å, 3 Zr at 2.88 Å
Sb ×3; neighbours 4 Zr at 2.82–2.84 Å, 4 Li at 2.83–2.86 Å
Sb ×3; neighbours 10 Li at 2.76–3.31 Å, 1 Zr at 2.81 Å
Sb ×3; neighbours 11 Li at 2.72–3.09 Å
Sb ×3; neighbours 11 Li at 2.76–3.11 Å
Sb ×3; neighbours 11 Li at 2.75–3.13 Å
Sb ×3; neighbours 8 Li at 2.79 Å
Sb ×3; neighbours 8 Li at 2.75–2.87 Å
Sb ×3; neighbours 11 Li at 2.74–3.12 Å
Sb ×3; neighbours 8 Li at 2.76–2.87 Å
Sb ×3; neighbours 11 Li at 2.72–3.08 Å
Sb ×3; neighbours 11 Li at 2.75–3.10 Å
Sb ×3; neighbours 11 Li at 2.75–3.11 Å
Volume 894.0 Å³ per formula unit, formation energy -0.600 eV/atom

---

### BaCu2LaFe2O11
Space group P1 (No. 1), 17 atoms in the conventional cell
Cell: a = 5.264 Å, b = 5.308 Å, c = 7.972 Å, α = 97.51 °, β = 90.08 °, γ = 90.34 °
Ba ×1; neighbours 10 O at 2.65–3.22 Å
La ×1; neighbours 10 O at 2.36–3.38 Å
Fe ×1; neighbours 5 O at 1.66–1.88 Å
Fe ×1; neighbours 5 O at 1.62–2.47 Å
Cu ×1; neighbours 4 O at 1.96–1.98 Å
Cu ×1; neighbours 5 O at 1.84–2.15 Å
O ×1; neighbours 1 Fe at 1.84 Å, 1 Cu at 1.96 Å, 1 La at 2.41 Å, 1 Ba at 2.69 Å
O ×1; neighbours 1 Fe at 1.88 Å, 1 Cu at 1.97 Å, 1 La at 2.36 Å, 1 Ba at 2.66 Å
O ×1; neighbours 1 Cu at 1.86 Å, 2 La at 2.46–3.17 Å, 2 Ba at 2.69–2.79 Å
O ×1; neighbours 1 O at 1.38 Å, 1 Cu at 2.06 Å, 1 Fe at 2.47 Å, 1 La at 2.57 Å, 1 Ba at 3.22 Å
O ×1; neighbours 1 Fe at 1.72 Å, 2 La at 2.58–3.14 Å, 2 Ba at 2.70–2.77 Å
O ×1; neighbours 1 O at 1.38 Å, 1 Fe at 1.79 Å, 1 La at 3.38 Å
O ×1; neighbours 1 Fe at 1.62 Å, 1 Cu at 2.15 Å, 1 Ba at 3.05 Å
O ×1; neighbours 1 Fe at 1.65 Å, 1 Cu at 2.06 Å
O ×1; neighbours 1 Fe at 1.66 Å, 1 Cu at 1.84 Å
O ×1; neighbours 1 Fe at 1.86 Å, 1 Cu at 1.98 Å, 1 La at 2.41 Å, 1 Ba at 2.67 Å
O ×1; neighbours 1 Fe at 1.88 Å, 1 Cu at 1.96 Å, 1 La at 2.39 Å, 1 Ba at 2.65 Å
Volume 220.8 Å³ per formula unit, formation energy -1.353 eV/atom

---

### KNaHg2
Space group Amm2 (No. 38), 8 atoms in the conventional cell
Cell: a = 3.481 Å, b = 7.658 Å, c = 8.877 Å
K ×2; neighbours 8 Hg at 3.45–3.48 Å, 2 K at 3.48 Å, 3 Na at 3.73–3.89 Å
Na ×2; neighbours 8 Hg at 3.40–3.50 Å, 2 Na at 3.48 Å, 3 K at 3.73–3.89 Å
Hg ×4; neighbours 1 Hg at 2.94 Å, 4 Na at 3.40–3.50 Å, 4 K at 3.45–3.48 Å
Volume 118.3 Å³ per formula unit, formation energy -0.184 eV/atom

---

### TlTmMo2O8
Space group Pnma (No. 62), 48 atoms in the conventional cell
Cell: a = 14.727 Å, b = 6.025 Å, c = 8.784 Å
Tm ×4; neighbours 6 O at 2.21–2.24 Å
Tl ×4; neighbours 5 O at 2.64–3.06 Å
Mo ×4; neighbours 4 O at 1.72–1.80 Å
Mo ×4; neighbours 4 O at 1.72–1.79 Å
O ×4; neighbours 1 Mo at 1.72 Å
O ×4; neighbours 1 Mo at 1.76 Å, 1 Tm at 2.22 Å
O ×4; neighbours 1 Mo at 1.72 Å, 1 Tl at 2.64 Å
O ×4; neighbours 1 Mo at 1.79 Å, 1 Tm at 2.21 Å
O ×8; neighbours 1 Mo at 1.78 Å, 1 Tm at 2.22 Å, 1 Tl at 3.06 Å
O ×8; neighbours 1 Mo at 1.80 Å, 1 Tm at 2.24 Å, 1 Tl at 2.91 Å
Volume 194.9 Å³ per formula unit, formation energy -2.330 eV/atom